InI3 with iodides of the alkali metals (calculated, ±4 kJ/mol)

element  reaction              energy per formula unit of product (kJ/mol)  change in volume (%)
Li       LiI + InI3 -> LiInI4  -13                                          -3.7
Na       NaI + InI3 -> NaInI4  -13                                          4.0
K        KI + InI3 -> KInI4    6                                            33.0
Rb       RbI + InI3 -> RbInI4  -33                                          2.1
Cs       CsI + InI3 -> CsInI4  -42                                          3.8

CoI2 with iodides of the alkali metals (±5 kJ/mol)

element,reaction,reaction energy per formula unit formed (kJ/mol)
K,2 KI + CoI2 -> K2CoI4,-1
Rb,2 RbI + CoI2 -> Rb2CoI4,-16
Cs,2 CsI + CoI2 -> Cs2CoI4,-27

TeI4 with iodides of the alkali metals (±6 kcal/mol)

element  reaction                energy per formula unit of product (kcal/mol)
K        2 KI + TeI4 = K2TeI6    -3
Rb       2 RbI + TeI4 = Rb2TeI6  -7
Cs       2 CsI + TeI4 = Cs2TeI6  -14

CsI with iodides of the alkaline earth metals (±0.8 kcal/mol)

| element | reaction | reaction energy per formula unit formed (kcal/mol) |
| --- | --- | --- |
| Mg | MgI2 + CsI ⟶ CsMgI3 | -3 |
| Ca | CaI2 + CsI ⟶ CsCaI3 | -4 |
| Sr | SrI2 + CsI ⟶ CsSrI3 | -3 |
| Ba | BaI2 + CsI ⟶ CsBaI3 | 1 |

AgI with iodides of the alkali metals (±4 kJ/mol)

| element | reaction | energy per formula unit of product (kJ/mol) | change in volume (%) |
| --- | --- | --- | --- |
| K | 2 KI + AgI = K2AgI3 | 0 | -5.6 |
| Rb | 2 RbI + AgI = Rb2AgI3 | -9 | -7.2 |
| Cs | 2 CsI + AgI = Cs2AgI3 | -10 | 6.9 |

BiI3 with iodides of the alkali metals (±0.1 eV)

element	reaction	energy per formula unit of product (eV)
K	3 KI + 2 BiI3 -> K3Bi2I9	0.20
Rb	3 RbI + 2 BiI3 -> Rb3Bi2I9	−0.29
Cs	3 CsI + 2 BiI3 -> Cs3Bi2I9	−0.60